Crystal structures (calculated, ±5 kJ/mol per atom)

### Na3IrN2S2Cl4O10
Space group Pc (No. 7), 44 atoms in the conventional cell
Cell: a = 7.530 Å, b = 8.450 Å, c = 11.802 Å, β = 94.08 °
Na ×2 at 0.0643 0.7611 0.8387; neighbours 4 O at 2.29–2.54 Å, 3 Cl at 2.73–3.07 Å
Na ×2 at 0.0321 0.3036 0.6910; neighbours 4 O at 2.32–2.61 Å, 2 Cl at 2.87–3.02 Å
Na ×2 at 0.5179 0.7320 0.5210; neighbours 2 O at 2.22–2.26 Å, 4 Cl at 2.80–3.15 Å
Ir ×2 at 0.0194 0.7905 0.5154; neighbours 4 Cl at 2.31–2.39 Å, 1 O at 2.43 Å
S ×2 at 0.8199 0.0067 0.4919; neighbours 3 O at 1.43–1.47 Å
S ×2 at 0.1281 0.4589 0.9619; neighbours 3 O at 1.46 Å
N ×2 at 0.4858 0.7290 0.1548; neighbours 2 O at 1.19 Å
N ×2 at 0.4963 0.3121 0.3681; neighbours 2 O at 1.19–1.21 Å
Cl ×2 at 0.7964 0.7151 0.3710; neighbours 1 Ir at 2.39 Å, 2 Na at 2.84–2.87 Å
Cl ×2 at 0.2464 0.1653 0.1536; neighbours 1 Ir at 2.31 Å, 2 Na at 2.73–2.80 Å
Cl ×2 at 0.1984 0.8991 0.3812; neighbours 1 Ir at 2.34 Å, 3 Na at 3.02–3.15 Å
Cl ×2 at 0.8430 0.3203 0.1514; neighbours 1 Ir at 2.35 Å, 2 Na at 2.76–2.83 Å
O ×2 at 0.9530 0.0538 0.5827; neighbours 1 S at 1.47 Å, 1 Ir at 2.43 Å, 1 Na at 2.52 Å
O ×2 at 0.1278 0.4720 0.8386; neighbours 1 S at 1.46 Å, 2 Na at 2.32–2.49 Å
O ×2 at 0.8287 0.0860 0.3853; neighbours 1 S at 1.43 Å, 1 Na at 2.29 Å
O ×2 at 0.0224 0.5854 0.0080; neighbours 1 S at 1.46 Å, 2 Na at 2.35–2.53 Å
O ×2 at 0.6452 0.9743 0.5263; neighbours 1 S at 1.43 Å, 1 Na at 2.26 Å
O ×2 at 0.3080 0.4531 0.0159; neighbours 1 S at 1.46 Å, 1 Na at 2.22 Å
O ×2 at 0.3874 0.2402 0.4179; neighbours 1 N at 1.21 Å, 1 Na at 2.54 Å
O ×2 at 0.6097 0.6850 0.1040; neighbours 1 N at 1.20 Å
O ×2 at 0.6277 0.3792 0.4025; neighbours 1 N at 1.19 Å
O ×2 at 0.3419 0.7749 0.1210; neighbours 1 N at 1.19 Å, 1 Na at 2.61 Å
Volume 374.5 Å³ per formula unit, formation energy -2176 kJ/mol

### PaBr4
Space group I4_1/amd (No. 141), 20 atoms in the conventional cell, origin choice 2
Cell: a = 8.821 Å, c = 7.899 Å
Pa ×4 at 0.0000 0.2500 0.3750; neighbours 8 Br at 2.83–3.06 Å
Br ×16 at 0.3131 0.2500 0.4512; neighbours 2 Pa at 2.83–3.06 Å
Volume 153.7 Å³ per formula unit, formation energy -818 kJ/mol

### SrPrMnO4
Space group I4mm (No. 107), 14 atoms in the conventional cell
Cell: a = 3.767 Å, c = 12.812 Å
Sr ×2 at 0.0000 0.0000 0.3559; neighbours 9 O at 2.40–2.70 Å
Pr ×2 at 0.5000 0.5000 0.1440; neighbours 9 O at 2.27–2.68 Å
Mn ×2 at 0.5000 0.5000 0.4974; neighbours 6 O at 1.89–2.26 Å
O ×2 at 0.0000 0.0000 0.1688; neighbours 1 Mn at 2.20 Å, 1 Sr at 2.40 Å, 4 Pr at 2.68 Å
O ×2 at 0.5000 0.5000 0.3210; neighbours 1 Mn at 2.26 Å, 1 Pr at 2.27 Å, 4 Sr at 2.70 Å
O ×4 at 0.5000 0.0000 0.0065; neighbours 2 Mn at 1.89 Å, 2 Pr at 2.58 Å, 2 Sr at 2.70 Å
Volume 90.9 Å³ per formula unit, formation energy -2045 kJ/mol
Same arrangement of atoms: SrCeAlO4, SrNiLaO4, SrNdVO4, SrCoYO4

### La2Pd3PtGe4
Space group P-4m2 (No. 115), 10 atoms in the conventional cell
Cell: a = 4.319 Å, c = 10.143 Å
La ×2 at 0.0000 0.5000 0.7500; neighbours 10 Ge at 3.30–3.82 Å, 6 Pd at 3.33 Å, 2 Pt at 3.33 Å, 4 La at 4.32 Å
Ge ×2 at 0.5000 0.0000 0.8732; neighbours 1 Ge at 2.51 Å, 2 Pd at 2.51 Å, 2 Pt at 2.51 Å, 5 La at 3.30–3.82 Å
Ge ×2 at 0.0000 0.5000 0.3744; neighbours 4 Pd at 2.51 Å, 1 Ge at 2.51 Å, 5 La at 3.30–3.81 Å
Pd ×1 at 0.5000 0.5000 0.5000; neighbours 4 Ge at 2.51 Å, 4 Pd at 3.05 Å, 4 La at 3.33 Å
Pd ×1 at 0.5000 0.5000 0.0000; neighbours 4 Ge at 2.51 Å, 4 Pt at 3.05 Å, 4 La at 3.33 Å
Pd ×1 at 0.0000 0.0000 0.5000; neighbours 4 Ge at 2.51 Å, 4 Pd at 3.05 Å, 4 La at 3.33 Å
Pt ×1 at 0.0000 0.0000 0.0000; neighbours 4 Ge at 2.51 Å, 4 Pd at 3.05 Å, 4 La at 3.33 Å
Volume 189.2 Å³ per formula unit, formation energy -893 kJ/mol
Same arrangement of atoms: U2Co3CuGe4, U2NiCu3Ge4